# Mn2O3F polymorphs (computed, machine-learned potential, ±4 kJ/mol)

a) Pnma, 70.6 Å³ per formula unit, relative energy 43.1 kJ/mol
   Mn: 4 to 5 O at 1.85–1.93 Å, 1 to 2 F at 1.92–2.21 Å, 2 to 4 Mn at 2.80–2.82 Å
   O: 3 Mn at 1.85–1.93 Å
   F: 3 Mn at 1.92–2.21 Å
b) C2, 58.9 Å³ per formula unit, relative energy 3.4 kJ/mol
   Mn: 4 to 5 O at 1.83–1.92 Å, 1 to 2 F at 1.93–2.11 Å
   O: 3 Mn at 1.83–1.92 Å
   F: 3 Mn at 1.93–2.11 Å
c) Cmcm, 58.9 Å³ per formula unit, relative energy 4.3 kJ/mol
   Mn: 4 to 5 O at 1.85–1.91 Å, 1 to 2 F at 1.93–2.06 Å
   O: 3 Mn at 1.85–1.91 Å
   F: 3 Mn at 1.93–2.06 Å
d) C2/m, 59.1 Å³ per formula unit, relative energy 27.8 kJ/mol
   Mn: 4 to 6 O at 1.88–1.99 Å, 0 to 2 F at 1.83–2.03 Å
   O: 3 Mn at 1.88–1.99 Å
   F: 3 Mn at 1.83–2.03 Å
e) P2_1/c, 59.1 Å³ per formula unit, relative energy 16.8 kJ/mol
   Mn: 4 to 5 O at 1.80–1.96 Å, 1 to 2 F at 1.90–2.03 Å
   O: 3 Mn at 1.80–1.96 Å
   F: 3 Mn at 1.90–2.03 Å
f) Imma, 58.8 Å³ per formula unit, relative energy 0.0 kJ/mol
   Mn: 4 to 5 O at 1.85–1.91 Å, 1 to 2 F at 1.93–2.07 Å
   O: 3 Mn at 1.85–1.91 Å
   F: 3 Mn at 1.93–2.07 Å

* * *

# Mn2OF3 polymorphs

A) Imma, 70.4 Å³ per formula unit, relative energy 0.0 kJ/mol; a = 6.165 Å, b = 6.806 Å, c = 6.712 Å
   Mn: 1 to 2 O at 1.88–2.03 Å, 4 to 5 F at 1.99–2.14 Å
   O: 3 Mn at 1.88–2.03 Å
   F: 3 Mn at 1.99–2.14 Å
B) P1, 71.1 Å³ per formula unit, relative energy 19.9 kJ/mol; a = 4.768 Å, b = 5.746 Å, c = 13.257 Å, α = 78.1 °, β = 89.2 °, γ = 88.9 °
   Mn: 4 to 6 F at 1.98–2.37 Å, 0 to 2 O at 1.80–2.33 Å
   O: 3 Mn at 1.80–2.33 Å
   F: 3 Mn at 1.98–2.37 Å
C) Cmcm, 71.2 Å³ per formula unit, relative energy 22.5 kJ/mol; a = 6.121 Å, b = 13.504 Å, c = 6.891 Å
   Mn: 0 to 2 O at 1.90–2.30 Å, 4 to 6 F at 2.00–2.09 Å
   O: 3 Mn at 1.90–2.30 Å
   F: 3 Mn at 2.00–2.09 Å
D) Pnma, 76.6 Å³ per formula unit, relative energy 12.1 kJ/mol; a = 10.236 Å, b = 5.986 Å, c = 5.001 Å
   Mn: 1 to 2 O at 1.86–2.12 Å, 4 to 5 F at 1.99–2.20 Å
   O: 3 Mn at 1.86–2.12 Å
   F: 3 Mn at 1.99–2.20 Å